Crystal structures (computed, machine-learned potential, ±0.07 eV per atom)

Ta6V3Fe3C2
Space group Imm2 (No. 44), 56 atoms in the conventional cell
Cell: a = 8.114 Å, b = 8.159 Å, c = 11.511 Å
Ta ×2; neighbours 2 C at 2.16 Å, 2 V at 2.80 Å, 4 Fe at 2.88–2.90 Å, 8 Ta at 3.02–3.13 Å
Ta ×2; neighbours 2 C at 2.18 Å, 4 V at 2.77–2.99 Å, 2 Fe at 2.93 Å, 8 Ta at 3.04–3.11 Å
Ta ×8; neighbours 2 C at 2.16 Å, 3 V at 2.78–2.92 Å, 3 Fe at 2.94–2.96 Å, 8 Ta at 3.03–3.13 Å
Ta ×2; neighbours 2 C at 2.17 Å, 4 V at 2.80–2.97 Å, 2 Fe at 2.98 Å, 8 Ta at 3.04–3.08 Å
Ta ×2; neighbours 2 C at 2.17 Å, 4 Fe at 2.78–2.93 Å, 2 V at 2.94 Å, 8 Ta at 3.03–3.09 Å
Ta ×8; neighbours 2 C at 2.17 Å, 3 Fe at 2.75–2.96 Å, 3 V at 2.85–2.96 Å, 8 Ta at 3.02–3.09 Å
V ×4; neighbours 5 Fe at 2.44–2.56 Å, 1 V at 2.56 Å, 6 Ta at 2.80–2.99 Å
V ×4; neighbours 3 Fe at 2.46–2.48 Å, 3 V at 2.60 Å, 6 Ta at 2.77–2.97 Å
V ×4; neighbours 3 Fe at 2.44–2.47 Å, 3 V at 2.58 Å, 6 Ta at 2.78–2.96 Å
Fe ×4; neighbours 5 V at 2.46 Å, 1 Fe at 2.49 Å, 6 Ta at 2.93–2.96 Å
Fe ×4; neighbours 4 V at 2.44–2.46 Å, 2 Fe at 2.48 Å, 6 Ta at 2.90–2.98 Å
Fe ×4; neighbours 4 Fe at 2.48–2.58 Å, 2 V at 2.56 Å, 6 Ta at 2.75–2.96 Å
C ×4; neighbours 6 Ta at 2.16–2.17 Å
C ×4; neighbours 6 Ta at 2.16–2.18 Å
Volume 190.5 Å³ per formula unit, formation energy -5.05 eV per formula unit

---

Tb4Fe34C3
Space group P-1 (No. 2), 41 atoms in the conventional cell
Cell: a = 6.457 Å, b = 6.475 Å, c = 12.878 Å, α = 83.40 °, β = 83.25 °, γ = 83.50 °
Tb ×2; neighbours 2 C at 2.50 Å, 19 Fe at 3.05–3.35 Å, 1 Tb at 3.92 Å
Tb ×2; neighbours 1 C at 2.50 Å, 19 Fe at 3.01–3.31 Å, 1 Tb at 3.93 Å
Fe ×2; neighbours 1 C at 1.86 Å, 10 Fe at 2.43–2.72 Å, 2 Tb at 3.11–3.14 Å
Fe ×2; neighbours 1 C at 1.86 Å, 10 Fe at 2.42–2.72 Å, 2 Tb at 3.09–3.12 Å
Fe ×2; neighbours 1 C at 1.87 Å, 10 Fe at 2.43–2.73 Å, 2 Tb at 3.09–3.15 Å
Fe ×2; neighbours 10 Fe at 2.43–2.76 Å, 2 Tb at 3.01–3.07 Å
Fe ×2; neighbours 10 Fe at 2.43–2.77 Å, 2 Tb at 3.05 Å
Fe ×2; neighbours 10 Fe at 2.43–2.76 Å, 2 Tb at 3.01–3.08 Å
Fe ×2; neighbours 13 Fe at 2.39–2.77 Å, 1 Tb at 3.05 Å
Fe ×2; neighbours 13 Fe at 2.39–2.77 Å, 1 Tb at 3.04 Å
Fe ×1; neighbours 10 Fe at 2.43–2.64 Å, 2 Tb at 3.29 Å
Fe ×1; neighbours 10 Fe at 2.43–2.60 Å, 2 Tb at 3.27 Å
Fe ×2; neighbours 10 Fe at 2.43–2.63 Å, 2 Tb at 3.28–3.31 Å
Fe ×2; neighbours 10 Fe at 2.42–2.64 Å, 2 Tb at 3.28–3.35 Å
Fe ×2; neighbours 9 Fe at 2.47–2.67 Å, 3 Tb at 3.07–3.33 Å
Fe ×2; neighbours 9 Fe at 2.47–2.66 Å, 3 Tb at 3.07–3.30 Å
Fe ×2; neighbours 1 C at 1.92 Å, 9 Fe at 2.47–2.68 Å, 3 Tb at 3.11–3.28 Å
Fe ×2; neighbours 1 C at 1.91 Å, 9 Fe at 2.47–2.68 Å, 3 Tb at 3.12–3.23 Å
Fe ×2; neighbours 1 C at 1.91 Å, 9 Fe at 2.47–2.68 Å, 3 Tb at 3.11–3.27 Å
Fe ×2; neighbours 9 Fe at 2.46–2.66 Å, 3 Tb at 3.07–3.29 Å
C ×2; neighbours 4 Fe at 1.86–1.92 Å, 2 Tb at 2.50 Å
C ×1; neighbours 4 Fe at 1.87–1.91 Å, 2 Tb at 2.50 Å
Volume 528.4 Å³ per formula unit, formation energy -1.02 eV per formula unit

---

Tb2Fe17C3
Space group R-3m (No. 166), 66 atoms in the conventional cell
Cell: a = 8.653 Å, c = 12.489 Å
Tb ×6; neighbours 3 C at 2.50 Å, 19 Fe at 3.09–3.33 Å, 1 Tb at 3.93 Å
Fe ×9; neighbours 10 Fe at 2.44–2.65 Å, 2 Tb at 3.33 Å
Fe ×18; neighbours 1 C at 1.87 Å, 10 Fe at 2.44–2.73 Å, 2 Tb at 3.12 Å
Fe ×18; neighbours 1 C at 1.92 Å, 9 Fe at 2.48–2.68 Å, 3 Tb at 3.12–3.32 Å
Fe ×6; neighbours 13 Fe at 2.39–2.73 Å, 1 Tb at 3.09 Å
C ×9; neighbours 4 Fe at 1.87–1.92 Å, 2 Tb at 2.50 Å
Volume 270.0 Å³ per formula unit, formation energy -1.24 eV per formula unit

---

Th3Fe33C4
Space group P-1 (No. 2), 80 atoms in the conventional cell
Cell: a = 6.547 Å, b = 7.888 Å, c = 21.803 Å, α = 86.19 °, β = 81.55 °, γ = 65.61 °
Th ×2; neighbours 2 C at 2.66 Å, 22 Fe at 3.15–3.54 Å
Th ×2; neighbours 3 C at 2.66 Å, 22 Fe at 3.18–3.54 Å
Th ×2; neighbours 3 C at 2.66 Å, 22 Fe at 3.18–3.55 Å
Fe ×2; neighbours 10 Fe at 2.41–2.68 Å, 2 Th at 3.52–3.54 Å
Fe ×1; neighbours 10 Fe at 2.41–2.69 Å, 2 Th at 3.55 Å
Fe ×1; neighbours 10 Fe at 2.42–2.66 Å, 2 Th at 3.53 Å
Fe ×2; neighbours 10 Fe at 2.44–2.66 Å, 2 Th at 3.52 Å
Fe ×2; neighbours 10 Fe at 2.44–2.67 Å, 2 Th at 3.53 Å
Fe ×1; neighbours 10 Fe at 2.44–2.65 Å, 2 Th at 3.53 Å
Fe ×1; neighbours 10 Fe at 2.44–2.67 Å, 2 Th at 3.54 Å
Fe ×2; neighbours 10 Fe at 2.44–2.69 Å, 2 Th at 3.54 Å
Fe ×2; neighbours 10 Fe at 2.44–2.70 Å, 2 Th at 3.16–3.32 Å
Fe ×2; neighbours 10 Fe at 2.45–2.70 Å, 2 Th at 3.18–3.32 Å
Fe ×2; neighbours 10 Fe at 2.45–2.70 Å, 2 Th at 3.18–3.30 Å
Fe ×2; neighbours 10 Fe at 2.45–2.72 Å, 2 Th at 3.19–3.26 Å
Fe ×2; neighbours 10 Fe at 2.45–2.71 Å, 2 Th at 3.17–3.30 Å
Fe ×2; neighbours 10 Fe at 2.45–2.71 Å, 2 Th at 3.18–3.31 Å
Fe ×2; neighbours 10 Fe at 2.44–2.70 Å, 2 Th at 3.15–3.30 Å
Fe ×2; neighbours 1 C at 1.89 Å, 10 Fe at 2.42–2.70 Å, 2 Th at 3.20–3.33 Å
Fe ×2; neighbours 1 C at 1.89 Å, 10 Fe at 2.42–2.70 Å, 2 Th at 3.20–3.33 Å
Fe ×2; neighbours 1 C at 1.89 Å, 10 Fe at 2.41–2.71 Å, 2 Th at 3.21–3.33 Å
Fe ×2; neighbours 1 C at 1.89 Å, 10 Fe at 2.41–2.71 Å, 2 Th at 3.20–3.32 Å
Fe ×2; neighbours 1 C at 1.89 Å, 10 Fe at 2.42–2.70 Å, 2 Th at 3.19–3.32 Å
Fe ×2; neighbours 1 C at 1.89 Å, 10 Fe at 2.42–2.71 Å, 2 Th at 3.20–3.33 Å
Fe ×2; neighbours 1 C at 1.89 Å, 10 Fe at 2.44–2.74 Å, 2 Th at 3.22–3.32 Å
Fe ×2; neighbours 1 C at 1.89 Å, 10 Fe at 2.44–2.74 Å, 2 Th at 3.22–3.32 Å
Fe ×2; neighbours 1 C at 1.88 Å, 10 Fe at 2.44–2.76 Å, 2 Th at 3.23–3.28 Å
Fe ×2; neighbours 1 C at 1.89 Å, 10 Fe at 2.44–2.73 Å, 2 Th at 3.21–3.33 Å
Fe ×2; neighbours 1 C at 1.89 Å, 10 Fe at 2.44–2.73 Å, 2 Th at 3.21–3.33 Å
Fe ×2; neighbours 10 Fe at 2.45–2.72 Å, 2 Th at 3.17–3.26 Å
Fe ×2; neighbours 1 C at 1.88 Å, 10 Fe at 2.44–2.75 Å, 2 Th at 3.22–3.29 Å
Fe ×2; neighbours 1 C at 1.88 Å, 10 Fe at 2.44–2.75 Å, 2 Th at 3.22–3.29 Å
Fe ×2; neighbours 1 C at 1.88 Å, 10 Fe at 2.44–2.76 Å, 2 Th at 3.23–3.29 Å
Fe ×2; neighbours 1 C at 1.88 Å, 10 Fe at 2.44–2.74 Å, 2 Th at 3.22–3.28 Å
Fe ×2; neighbours 1 C at 1.88 Å, 10 Fe at 2.44–2.74 Å, 2 Th at 3.22–3.30 Å
Fe ×2; neighbours 12 Fe at 2.66–2.76 Å, 2 Th at 3.27 Å
Fe ×2; neighbours 12 Fe at 2.65–2.75 Å, 2 Th at 3.25–3.29 Å
Fe ×2; neighbours 12 Fe at 2.65–2.75 Å, 2 Th at 3.25–3.29 Å
C ×2; neighbours 4 Fe at 1.88 Å, 2 Th at 2.66 Å
C ×2; neighbours 4 Fe at 1.88 Å, 2 Th at 2.66 Å
C ×1; neighbours 4 Fe at 1.88 Å, 2 Th at 2.66 Å
C ×1; neighbours 4 Fe at 1.88–1.89 Å, 2 Th at 2.66 Å
C ×2; neighbours 4 Fe at 1.89 Å, 2 Th at 2.67 Å
Volume 507.1 Å³ per formula unit, formation energy -0.75 eV per formula unit

---

Tm4Fe34C3
Space group P-1 (No. 2), 41 atoms in the conventional cell
Cell: a = 6.433 Å, b = 6.462 Å, c = 12.811 Å, α = 83.19 °, β = 82.88 °, γ = 83.40 °
Tm ×2; neighbours 2 C at 2.47 Å, 19 Fe at 3.02–3.32 Å, 1 Tm at 3.95 Å
Tm ×2; neighbours 1 C at 2.47 Å, 19 Fe at 2.98–3.29 Å, 1 Tm at 3.96 Å
Fe ×2; neighbours 1 C at 1.92 Å, 9 Fe at 2.46–2.67 Å, 3 Tm at 3.09–3.27 Å
Fe ×2; neighbours 1 C at 1.91 Å, 9 Fe at 2.47–2.68 Å, 3 Tm at 3.10–3.22 Å
Fe ×2; neighbours 1 C at 1.91 Å, 9 Fe at 2.47–2.67 Å, 3 Tm at 3.09–3.27 Å
Fe ×2; neighbours 9 Fe at 2.44–2.66 Å, 3 Tm at 3.06–3.28 Å
Fe ×2; neighbours 9 Fe at 2.45–2.68 Å, 3 Tm at 3.07–3.32 Å
Fe ×2; neighbours 9 Fe at 2.45–2.65 Å, 3 Tm at 3.06–3.29 Å
Fe ×2; neighbours 13 Fe at 2.39–2.78 Å, 1 Tm at 3.03 Å
Fe ×2; neighbours 13 Fe at 2.39–2.78 Å, 1 Tm at 3.02 Å
Fe ×1; neighbours 10 Fe at 2.42–2.62 Å, 2 Tm at 3.27 Å
Fe ×1; neighbours 10 Fe at 2.43–2.58 Å, 2 Tm at 3.25 Å
Fe ×2; neighbours 10 Fe at 2.42–2.61 Å, 2 Tm at 3.27–3.28 Å
Fe ×2; neighbours 10 Fe at 2.42–2.63 Å, 2 Tm at 3.26–3.32 Å
Fe ×2; neighbours 1 C at 1.86 Å, 10 Fe at 2.42–2.72 Å, 2 Tm at 3.08–3.12 Å
Fe ×2; neighbours 1 C at 1.86 Å, 10 Fe at 2.42–2.70 Å, 2 Tm at 3.07–3.10 Å
Fe ×2; neighbours 1 C at 1.86 Å, 10 Fe at 2.42–2.72 Å, 2 Tm at 3.06–3.13 Å
Fe ×2; neighbours 11 Fe at 2.43–3.48 Å, 2 Tm at 2.98–3.05 Å
Fe ×2; neighbours 11 Fe at 2.44–3.50 Å, 2 Tm at 3.02 Å
Fe ×2; neighbours 11 Fe at 2.43–3.48 Å, 2 Tm at 2.98–3.05 Å
C ×2; neighbours 4 Fe at 1.86–1.92 Å, 2 Tm at 2.47 Å
C ×1; neighbours 4 Fe at 1.86–1.91 Å, 2 Tm at 2.47 Å
Volume 522.0 Å³ per formula unit, formation energy -1.23 eV per formula unit

---

Tm2FeC4
Space group Ibam (No. 72), 28 atoms in the conventional cell
Cell: a = 7.458 Å, b = 9.317 Å, c = 4.962 Å
Tm ×8; neighbours 9 C at 2.33–2.87 Å, 4 Fe at 3.17–3.71 Å, 9 Tm at 3.38–4.21 Å
Fe ×4; neighbours 4 C at 1.92 Å, 2 Fe at 2.48 Å, 8 Tm at 3.17–3.71 Å
C ×8; neighbours 1 C at 1.37 Å, 2 Fe at 1.92 Å, 4 Tm at 2.47–2.87 Å
C ×8; neighbours 1 C at 1.37 Å, 5 Tm at 2.33–2.56 Å
Volume 86.2 Å³ per formula unit, formation energy -2.58 eV per formula unit

---

Tm2Fe17C3
Space group R-3m (No. 166), 66 atoms in the conventional cell
Cell: a = 8.599 Å, c = 12.500 Å
Tm ×6; neighbours 3 C at 2.48 Å, 19 Fe at 3.07–3.32 Å, 1 Tm at 3.97 Å
Fe ×9; neighbours 10 Fe at 2.44–2.64 Å, 2 Tm at 3.31 Å
Fe ×18; neighbours 1 C at 1.86 Å, 10 Fe at 2.44–2.72 Å, 2 Tm at 3.11 Å
Fe ×18; neighbours 1 C at 1.92 Å, 9 Fe at 2.47–2.67 Å, 3 Tm at 3.11–3.32 Å
Fe ×6; neighbours 13 Fe at 2.40–2.72 Å, 1 Tm at 3.07 Å
C ×9; neighbours 4 Fe at 1.86–1.92 Å, 2 Tm at 2.48 Å
Volume 266.8 Å³ per formula unit, formation energy -1.29 eV per formula unit

---

Tm2Fe14C
Space group P4_2/mnm (No. 136), 68 atoms in the conventional cell
Cell: a = 8.694 Å, c = 11.692 Å
Tm ×4; neighbours 1 C at 2.77 Å, 16 Fe at 3.00–3.34 Å, 3 Tm at 3.54–3.63 Å
Tm ×4; neighbours 16 Fe at 2.94–3.23 Å, 2 Tm at 3.63 Å
Fe ×8; neighbours 12 Fe at 2.60–2.77 Å, 2 Tm at 2.95–3.02 Å
Fe ×16; neighbours 1 C at 1.98 Å, 10 Fe at 2.45–2.84 Å, 2 Tm at 3.00–3.03 Å
Fe ×16; neighbours 10 Fe at 2.35–2.60 Å, 2 Tm at 2.94–3.17 Å
Fe ×4; neighbours 8 Fe at 2.41–2.49 Å, 4 Tm at 3.08–3.34 Å
Fe ×8; neighbours 9 Fe at 2.35–2.75 Å, 3 Tm at 3.08–3.18 Å
Fe ×4; neighbours 2 C at 2.04 Å, 9 Fe at 2.45–2.77 Å, 2 Tm at 3.23 Å
C ×4; neighbours 6 Fe at 1.98–2.04 Å, 1 Tm at 2.77 Å
Volume 220.9 Å³ per formula unit, formation energy -0.84 eV per formula unit

* * *

Crystal structure (±1.5 kcal/mol per atom)

UFeC2
Space group P4/nmm (No. 129), 8 atoms in the conventional cell, origin choice 2
Cell: a = 3.477 Å, c = 7.312 Å
U ×2 at 0.2500 0.2500 0.6792; neighbours 9 C at 2.34–2.74 Å, 4 Fe at 2.92 Å, 8 U at 3.48–3.59 Å
Fe ×2 at 0.2500 0.7500 0.0000; neighbours 4 C at 2.07 Å, 8 Fe at 2.46–3.48 Å, 4 U at 2.92 Å
C ×2 at 0.2500 0.2500 0.1549; neighbours 1 C at 1.49 Å, 4 Fe at 2.07 Å, 4 U at 2.74 Å
C ×2 at 0.2500 0.2500 0.3591; neighbours 1 C at 1.49 Å, 5 U at 2.34–2.47 Å
Volume 44.2 Å³ per formula unit, formation energy -24 kcal/mol